## Crystal structures (computed, ±0.7 kcal/mol per atom)

NdAlO3
Space group R-3c (No. 167), 30 atoms in the conventional cell
Cell: a = 5.297 Å, c = 12.835 Å
Nd ×6 at 0.0000 0.0000 0.2500; neighbours 12 O at 2.39–2.91 Å
Al ×6 at 0.0000 0.0000 0.0000; neighbours 6 O at 1.88 Å
O ×18 at 0.8824 0.2157 0.9167; neighbours 2 Al at 1.88 Å, 4 Nd at 2.39–2.91 Å
Volume 52.0 Å³ per formula unit, formation energy -429 kcal/mol

Ca5DyFeTi5Si6O30
Space group P1 (No. 1), 48 atoms in the conventional cell
Cell: a = 5.431 Å, b = 7.424 Å, c = 14.261 Å, α = 86.66 °, β = 84.55 °, γ = 72.43 °
Ca ×1 at 0.0662 0.1027 0.6366; neighbours 8 O at 2.26–3.06 Å
Ca ×1 at 0.3911 0.7764 0.9716; neighbours 7 O at 2.26–2.66 Å
Ca ×1 at 0.6067 0.2238 0.0258; neighbours 7 O at 2.25–2.60 Å
Ca ×1 at 0.9317 0.9008 0.3695; neighbours 8 O at 2.27–2.97 Å
Ca ×1 at 0.2739 0.5551 0.6940; neighbours 7 O at 2.27–2.60 Å
Dy ×1 at 0.7232 0.4451 0.3085; neighbours 8 O at 2.18–3.09 Å
Ti ×1 at 0.6627 0.8453 0.1708; neighbours 6 O at 1.75–2.07 Å
Ti ×1 at 0.9870 0.5097 0.0012; neighbours 6 O at 1.77–2.03 Å
Ti ×1 at 0.0059 0.4973 0.5023; neighbours 6 O at 1.81–2.07 Å
Ti ×1 at 0.3310 0.1714 0.8363; neighbours 6 O at 1.78–2.03 Å
Ti ×1 at 0.6608 0.8359 0.6674; neighbours 6 O at 1.79–2.02 Å
Fe ×1 at 0.3271 0.1674 0.3362; neighbours 6 O at 1.87–2.08 Å
Si ×1 at 0.0697 0.1099 0.1448; neighbours 4 O at 1.63 Å
Si ×1 at 0.4094 0.7702 0.4770; neighbours 4 O at 1.62–1.64 Å
Si ×1 at 0.2605 0.5577 0.1886; neighbours 4 O at 1.63 Å
Si ×1 at 0.7438 0.4375 0.8094; neighbours 4 O at 1.63 Å
Si ×1 at 0.5955 0.2279 0.5234; neighbours 4 O at 1.63 Å
Si ×1 at 0.9250 0.8931 0.8548; neighbours 4 O at 1.63 Å
O ×1 at 0.4315 0.6879 0.2214; neighbours 1 Si at 1.64 Å, 1 Ti at 2.02 Å, 1 Dy at 2.39 Å
O ×1 at 0.7377 0.6904 0.0585; neighbours 2 Ti at 1.77–1.96 Å, 1 Ca at 2.26 Å
O ×1 at 0.7650 0.3561 0.5573; neighbours 1 Si at 1.63 Å, 1 Ti at 1.99 Å, 1 Ca at 2.40 Å
O ×1 at 0.9329 0.3154 0.0963; neighbours 1 Si at 1.63 Å, 1 Ti at 1.99 Å, 1 Ca at 2.40 Å
O ×1 at 0.0389 0.1362 0.2584; neighbours 1 Si at 1.63 Å, 1 Fe at 2.08 Å, 1 Ca at 2.45 Å, 1 Dy at 2.51 Å
O ×1 at 0.9586 0.6403 0.2316; neighbours 1 Si at 1.64 Å, 1 Ti at 2.07 Å, 1 Dy at 2.37 Å, 1 Ca at 2.80 Å
O ×1 at 0.0585 0.3633 0.3916; neighbours 1 Ti at 1.87 Å, 1 Fe at 1.87 Å, 1 Dy at 2.18 Å
O ×1 at 0.0970 0.0220 0.8858; neighbours 1 Si at 1.63 Å, 1 Ti at 1.98 Å, 1 Ca at 2.39 Å
O ×1 at 0.2676 0.9803 0.4357; neighbours 1 Si at 1.62 Å, 1 Fe at 2.00 Å, 2 Ca at 2.37–3.06 Å
O ×1 at 0.3719 0.0187 0.1043; neighbours 1 Si at 1.64 Å, 1 Ti at 1.99 Å, 2 Ca at 2.43–2.66 Å
O ×1 at 0.3994 0.7832 0.5912; neighbours 1 Si at 1.63 Å, 1 Ti at 2.01 Å, 2 Ca at 2.39–2.59 Å
O ×1 at 0.2716 0.5428 0.0745; neighbours 1 Si at 1.63 Å, 1 Ti at 2.03 Å, 2 Ca at 2.41–2.60 Å
O ×1 at 0.2950 0.3156 0.5655; neighbours 1 Si at 1.63 Å, 1 Ti at 1.99 Å, 2 Ca at 2.41–2.60 Å
O ×1 at 0.4134 0.3533 0.2350; neighbours 1 Si at 1.63 Å, 1 Fe at 2.06 Å, 1 Dy at 2.35 Å
O ×1 at 0.4110 0.0218 0.7240; neighbours 2 Ti at 1.79–1.94 Å, 1 Ca at 2.26 Å
O ×1 at 0.5993 0.9696 0.2753; neighbours 1 Ti at 1.75 Å, 1 Fe at 1.92 Å, 1 Ca at 2.27 Å
O ×1 at 0.6069 0.6449 0.7626; neighbours 1 Si at 1.63 Å, 1 Ti at 1.97 Å, 1 Ca at 2.41 Å
O ×1 at 0.7069 0.6776 0.4311; neighbours 1 Si at 1.64 Å, 1 Ti at 2.07 Å, 1 Ca at 2.42 Å, 1 Dy at 2.50 Å
O ×1 at 0.7263 0.4582 0.9236; neighbours 1 Si at 1.64 Å, 1 Ti at 2.01 Å, 2 Ca at 2.40–2.59 Å
O ×1 at 0.6123 0.2196 0.4087; neighbours 1 Si at 1.63 Å, 1 Fe at 2.08 Å, 1 Dy at 2.32 Å, 1 Ca at 2.53 Å
O ×1 at 0.6264 0.9823 0.8988; neighbours 1 Si at 1.63 Å, 1 Ti at 2.03 Å, 2 Ca at 2.41–2.59 Å
O ×1 at 0.7327 0.0156 0.5648; neighbours 1 Si at 1.63 Å, 1 Ti at 2.01 Å, 2 Ca at 2.43–2.97 Å
O ×1 at 0.9058 0.9750 0.1124; neighbours 1 Si at 1.64 Å, 1 Ti at 1.96 Å, 1 Ca at 2.43 Å
O ×1 at 0.9343 0.6460 0.6033; neighbours 2 Ti at 1.81–1.91 Å, 1 Ca at 2.27 Å
O ×1 at 0.0434 0.3471 0.7671; neighbours 1 Si at 1.63 Å, 1 Ti at 2.01 Å, 2 Ca at 2.40–2.64 Å
O ×1 at 0.9406 0.8739 0.7408; neighbours 1 Si at 1.63 Å, 1 Ti at 2.02 Å, 2 Ca at 2.40–2.59 Å
O ×1 at 0.0645 0.6843 0.9009; neighbours 1 Si at 1.64 Å, 1 Ti at 1.98 Å, 1 Ca at 2.40 Å
O ×1 at 0.2460 0.6371 0.4426; neighbours 1 Si at 1.64 Å, 1 Ti at 2.00 Å, 1 Ca at 2.43 Å, 1 Dy at 3.09 Å
O ×1 at 0.2610 0.3071 0.9394; neighbours 2 Ti at 1.78–1.95 Å, 1 Ca at 2.25 Å
O ×1 at 0.5725 0.3073 0.7792; neighbours 1 Si at 1.63 Å, 1 Ti at 1.97 Å, 1 Ca at 2.41 Å
Volume 545.5 Å³ per formula unit, formation energy -3678 kcal/mol

Pb2AsP3O16
Space group P1 (No. 1), 22 atoms in the conventional cell
Cell: a = 5.055 Å, b = 8.066 Å, c = 8.635 Å, α = 62.96 °, β = 86.33 °, γ = 85.38 °
As ×1 at 0.7745 0.9550 0.8119; neighbours 4 O at 1.66–1.75 Å
P ×1 at 0.2215 0.0479 0.1864; neighbours 4 O at 1.51–1.62 Å
P ×1 at 0.2855 0.4498 0.3176; neighbours 4 O at 1.51–1.62 Å
P ×1 at 0.7188 0.5459 0.6844; neighbours 4 O at 1.51–1.61 Å
Pb ×1 at 0.2465 0.2556 0.7507; neighbours 6 O at 2.10–2.12 Å
Pb ×1 at 0.7535 0.7474 0.2526; neighbours 6 O at 2.10–2.13 Å
O ×1 at 0.4415 0.6180 0.2027; neighbours 1 P at 1.51 Å, 1 Pb at 2.13 Å
O ×1 at 0.5676 0.3761 0.8008; neighbours 1 P at 1.51 Å, 1 Pb at 2.12 Å
O ×1 at 0.3300 0.3322 0.2069; neighbours 1 O at 1.47 Å, 1 P at 1.62 Å
O ×1 at 0.6699 0.6668 0.7906; neighbours 1 O at 1.48 Å, 1 P at 1.61 Å
O ×1 at 0.1837 0.1617 0.3009; neighbours 1 O at 1.47 Å, 1 P at 1.62 Å
O ×1 at 0.8208 0.8340 0.6869; neighbours 1 O at 1.48 Å, 1 As at 1.75 Å
O ×1 at 0.9905 0.4951 0.3319; neighbours 1 P at 1.52 Å, 1 Pb at 2.12 Å
O ×1 at 0.0160 0.5081 0.6716; neighbours 1 P at 1.52 Å, 1 Pb at 2.10 Å
O ×1 at 0.9171 0.8222 0.0014; neighbours 1 As at 1.67 Å, 1 Pb at 2.10 Å
O ×1 at 0.1028 0.1719 0.0104; neighbours 1 P at 1.52 Å, 1 Pb at 2.12 Å
O ×1 at 0.4025 0.3309 0.4950; neighbours 1 P at 1.52 Å, 1 Pb at 2.12 Å
O ×1 at 0.5996 0.6619 0.5073; neighbours 1 P at 1.52 Å, 1 Pb at 2.10 Å
O ×1 at 0.9289 0.1471 0.6846; neighbours 1 As at 1.66 Å, 1 Pb at 2.11 Å
O ×1 at 0.0641 0.8801 0.3003; neighbours 1 P at 1.51 Å, 1 Pb at 2.13 Å
O ×1 at 0.4485 0.9917 0.8349; neighbours 1 As at 1.67 Å, 1 Pb at 2.11 Å
O ×1 at 0.5159 0.0006 0.1704; neighbours 1 P at 1.52 Å, 1 Pb at 2.12 Å
Volume 312.4 Å³ per formula unit, formation energy -783 kcal/mol

---

## Crystal structures (±3 kJ/mol per atom)

CN3IO3
Space group P2_1/c (No. 14), 64 atoms in the conventional cell
Cell: a = 8.249 Å, b = 15.265 Å, c = 10.736 Å, β = 128.37 °
C ×4 at 0.1660 0.1929 0.2223; neighbours 3 N at 1.25–1.40 Å
C ×4 at 0.6353 0.1857 0.1909; neighbours 2 N at 1.22 Å
I ×4 at 0.7388 0.4461 0.0870; neighbours 3 O at 1.79–1.84 Å
I ×4 at 0.2004 0.3837 0.1432; neighbours 4 O at 1.98–2.44 Å
N ×4 at 0.2769 0.2338 0.3510; neighbours 1 C at 1.25 Å, 1 O at 1.43 Å
N ×4 at 0.0324 0.1795 0.0574; neighbours 1 N at 1.27 Å, 1 C at 1.40 Å
N ×4 at 0.0951 0.1127 0.1473; neighbours 1 N at 1.27 Å, 1 C at 1.38 Å
N ×4 at 0.3562 0.9340 0.1373; neighbours 2 O at 1.18–1.39 Å
N ×4 at 0.7900 0.1858 0.1996; neighbours 1 C at 1.22 Å
N ×4 at 0.4762 0.1862 0.1785; neighbours 1 C at 1.23 Å
O ×4 at 0.8724 0.3634 0.0547; neighbours 2 I at 1.84–2.26 Å
O ×4 at 0.4955 0.4456 0.8924; neighbours 1 I at 1.79 Å
O ×4 at 0.8637 0.5427 0.0858; neighbours 2 I at 1.80–2.44 Å
O ×4 at 0.5736 0.4760 0.4108; neighbours 1 N at 1.18 Å
O ×4 at 0.2800 0.3273 0.3398; neighbours 1 N at 1.43 Å, 1 I at 1.98 Å
O ×4 at 0.5074 0.3780 0.2367; neighbours 1 N at 1.39 Å, 1 I at 2.07 Å
Volume 132.5 Å³ per formula unit, formation energy 462 kJ/mol

BaSrTbTiO6
Space group P222 (No. 16), 40 atoms in the conventional cell
Cell: a = 8.166 Å, b = 8.172 Å, c = 8.176 Å
Ba ×1 at 0.0000 0.0000 0.5000; neighbours 12 O at 2.87–2.91 Å
Ba ×1 at 0.5000 0.5000 0.0000; neighbours 12 O at 2.89–2.95 Å
Ba ×1 at 0.5000 0.0000 0.0000; neighbours 12 O at 2.76–3.02 Å
Ba ×1 at 0.0000 0.5000 0.0000; neighbours 12 O at 2.76–3.11 Å
Sr ×1 at 0.5000 0.5000 0.5000; neighbours 12 O at 2.67–3.02 Å
Sr ×1 at 0.0000 0.0000 0.0000; neighbours 12 O at 2.67–3.12 Å
Sr ×1 at 0.0000 0.5000 0.5000; neighbours 12 O at 2.67–3.10 Å
Sr ×1 at 0.5000 0.0000 0.5000; neighbours 12 O at 2.68–3.11 Å
Tb ×4 at 0.2498 0.2499 0.7484; neighbours 6 O at 2.12–2.15 Å
Ti ×4 at 0.7498 0.7509 0.2529; neighbours 6 O at 1.95–1.98 Å
O ×4 at 0.7334 0.7698 0.4900; neighbours 1 Ti at 1.95 Å, 1 Tb at 2.12 Å, 3 Sr at 2.68–3.10 Å, 1 Ba at 2.88 Å
O ×4 at 0.7717 0.9895 0.2336; neighbours 1 Ti at 1.96 Å, 1 Tb at 2.14 Å, 2 Sr at 2.67–3.11 Å, 2 Ba at 2.87–2.93 Å
O ×4 at 0.9892 0.7295 0.2686; neighbours 1 Ti at 1.97 Å, 1 Tb at 2.14 Å, 2 Sr at 2.67–3.12 Å, 2 Ba at 2.89–2.91 Å
O ×4 at 0.7607 0.7383 0.0112; neighbours 1 Ti at 1.98 Å, 1 Tb at 2.15 Å, 3 Ba at 2.76–3.02 Å, 1 Sr at 2.90 Å
O ×4 at 0.7326 0.5105 0.2703; neighbours 1 Ti at 1.97 Å, 1 Tb at 2.14 Å, 2 Sr at 2.67–2.88 Å, 2 Ba at 2.92–3.11 Å
O ×4 at 0.5105 0.7664 0.2437; neighbours 1 Ti at 1.96 Å, 1 Tb at 2.13 Å, 2 Ba at 2.76–2.95 Å, 2 Sr at 2.84–3.02 Å
Volume 136.4 Å³ per formula unit, formation energy -3254 kJ/mol

Ca4Al6SO16
Space group I-43m (No. 217), 54 atoms in the conventional cell
Cell: a = 9.066 Å
Ca ×8 at 0.3126 0.6874 0.6874; neighbours 6 O at 2.26–2.82 Å
Al ×12 at 0.2500 0.0000 0.5000; neighbours 4 O at 1.75 Å
S ×2 at 0.5000 0.5000 0.5000; neighbours 4 O at 1.47 Å
O ×24 at 0.1468 0.4297 0.8532; neighbours 2 Al at 1.75 Å, 1 Ca at 2.26 Å
O ×8 at 0.0939 0.0939 0.0939; neighbours 1 S at 1.47 Å, 3 Ca at 2.82 Å
Volume 372.6 Å³ per formula unit, formation energy -8376 kJ/mol

NdC3S3O18F9
Space group P1 (No. 1), 68 atoms in the conventional cell
Cell: a = 4.861 Å, b = 15.721 Å, c = 15.728 Å, α = 60.10 °, β = 89.95 °, γ = 89.95 °
Nd: neighbours 12 O at 2.23–3.23 Å
C: neighbours 3 F at 1.32 Å, 1 S at 1.83 Å
S: neighbours 3 O at 1.42–1.51 Å, 1 C at 1.83 Å
O: neighbours 0 to 2 O at 1.24–1.29 Å, 0 to 1 S at 1.42–1.51 Å, 0 to 2 Nd at 2.23–3.23 Å
F: neighbours 1 C at 1.32 Å
Volume 520.9 Å³ per formula unit, formation energy -3796 kJ/mol

SrGeTeO6
Space group P312 (No. 149), 9 atoms in the conventional cell
Cell: a = 5.052 Å, c = 5.391 Å
Sr ×1 at 0.6667 0.3333 0.0000; neighbours 6 O at 2.52 Å
Ge ×1 at 0.3333 0.6667 0.5000; neighbours 6 O at 1.89 Å, 3 Te at 2.92 Å
Te ×1 at 0.0000 0.0000 0.5000; neighbours 6 O at 1.92 Å, 3 Ge at 2.92 Å
O ×6 at 0.0488 0.7122 0.6980; neighbours 1 Ge at 1.89 Å, 1 Te at 1.92 Å, 1 Sr at 2.52 Å
Volume 119.1 Å³ per formula unit, formation energy -1817 kJ/mol

RbLi2Cr2B3O9
Space group P2/c (No. 13), 34 atoms in the conventional cell
Cell: a = 5.522 Å, b = 5.199 Å, c = 12.651 Å, β = 92.33 °
Rb ×2 at 0.0000 0.7471 0.7500; neighbours 12 O at 2.77–3.69 Å
Li ×4 at 0.4860 0.8888 0.8525; neighbours 4 O at 1.84–2.02 Å
Cr ×4 at 0.2660 0.3536 0.5282; neighbours 6 O at 1.96–2.17 Å
B ×4 at 0.2164 0.1969 0.9594; neighbours 3 O at 1.34–1.40 Å
B ×2 at 0.5000 0.3766 0.7500; neighbours 3 O at 1.35–1.41 Å
O ×4 at 0.0716 0.3928 0.9186; neighbours 1 B at 1.38 Å, 2 Cr at 2.02–2.17 Å, 1 Rb at 2.83 Å
O ×4 at 0.1899 0.9452 0.9388; neighbours 1 B at 1.34 Å, 1 Cr at 1.96 Å, 1 Li at 2.02 Å, 1 Rb at 2.77 Å
O ×4 at 0.3927 0.7062 0.5321; neighbours 1 B at 1.40 Å, 1 Li at 1.84 Å, 2 Cr at 1.96–2.08 Å, 1 Rb at 3.58 Å
O ×4 at 0.4067 0.2311 0.6635; neighbours 1 B at 1.41 Å, 1 Li at 1.89 Å, 1 Cr at 1.96 Å, 2 Rb at 3.57–3.69 Å
O ×2 at 0.5000 0.6355 0.7500; neighbours 1 B at 1.35 Å, 2 Li at 1.85 Å, 2 Rb at 2.82 Å
Volume 181.4 Å³ per formula unit, formation energy -4013 kJ/mol

---

## Nb2O5 with oxides of the 3d metals (±2 kcal/mol)

element,reaction,reaction energy per formula unit formed (kcal/mol),change in volume (%)
Sc,Sc2O3 + Nb2O5 -> 2 ScNbO4,-10,-2.9
Cr,Cr2O3 + Nb2O5 -> 2 CrNbO4,-2,-4.2
Fe,Fe2O3 + Nb2O5 -> 2 FeNbO4,-2,-2.6

---

## Average voltages against Zn, lowest structures at 0 K

composition without Zn	step	Zn per unit of it	voltage against Zn metal (V)	± (V)
Bi19O30	Bi19O30 to ZnBi38O60	0 to 0.5	2.82	0.4
CoO2	ZnCo2O4 to ZnCoO2	0.5 to 1	0.51	0.12
CrO2	CrO2 to ZnCr2O4	0 to 0.5	1.92	0.12
FePO4	FePO4 to ZnFe2P2O8	0 to 0.5	0.84	0.13